# Crystal structures (calculated, machine-learned potential, ±0.03 eV per atom)

### RbCaI3
Space group P4mm (No. 99), 5 atoms in the conventional cell
Cell: a = 6.089 Å, c = 6.113 Å
Rb ×1 at 0.0000 0.0000 0.9435; neighbours 8 I at 3.93–4.33 Å
Ca ×1 at 0.5000 0.5000 0.5211; neighbours 6 I at 3.04–3.07 Å
I ×2 at 0.0000 0.5000 0.5367; neighbours 2 Ca at 3.05 Å, 2 Rb at 3.93 Å
I ×1 at 0.5000 0.5000 0.0242; neighbours 2 Ca at 3.04–3.07 Å, 4 Rb at 4.33 Å
Volume 226.6 Å³ per formula unit, formation energy −8.77 eV per formula unit
Same arrangement of atoms: NiPbO3

---

### Ca3SbI3
Space group I4_132 (No. 214), 56 atoms in the conventional cell
Cell: a = 12.639 Å
Ca ×24 at 0.6250 0.6170 0.8670; neighbours 2 Sb at 3.06 Å, 4 I at 3.21–3.27 Å
Sb ×8 at 0.6250 0.6250 0.6250; neighbours 6 Ca at 3.06 Å
I ×24 at 0.1250 0.6213 0.6287; neighbours 4 Ca at 3.21–3.27 Å
Volume 252.4 Å³ per formula unit, formation energy −11.45 eV per formula unit
Same arrangement of atoms: Ba3SbI3, Sr3SbI3, Y3BCl3, La3PI3

---

### SrCa2I6
Space group P2_1/c (No. 14), 18 atoms in the conventional cell
Cell: a = 7.337 Å, b = 7.971 Å, c = 13.814 Å, β = 118.18 °
Sr ×2 at 0.5000 0.0000 0.5000; neighbours 6 I at 3.18–3.25 Å
Ca ×4 at 0.1718 0.6084 0.2407; neighbours 6 I at 3.14–3.24 Å
I ×4 at 0.2191 0.3327 0.4156; neighbours 2 Ca at 3.16–3.20 Å, 1 Sr at 3.22 Å
I ×4 at 0.0714 0.8085 0.4141; neighbours 2 Ca at 3.14–3.24 Å, 1 Sr at 3.18 Å
I ×4 at 0.5750 0.4365 0.2482; neighbours 2 Ca at 3.17–3.22 Å, 1 Sr at 3.25 Å
Volume 356.1 Å³ per formula unit, formation energy −16.31 eV per formula unit